Relaxed crystal structures (calculated, from a machine-learned potential, ±0.05 eV/atom)

LiMn5P3O13
Space group Pm (No. 6), 44 atoms in the conventional cell
Cell: a = 9.265 Å, b = 6.227 Å, c = 9.397 Å, β = 118.90 °
Li ×2; neighbours 4 O at 1.78–2.09 Å
Mn ×1; neighbours 6 O at 2.10–2.37 Å
Mn ×1; neighbours 6 O at 2.10–2.28 Å
Mn ×2; neighbours 6 O at 2.18–2.29 Å
Mn ×1; neighbours 5 O at 1.98–2.24 Å
Mn ×1; neighbours 5 O at 2.06–2.29 Å
Mn ×2; neighbours 7 O at 2.15–2.65 Å
Mn ×1; neighbours 6 O at 2.01–2.64 Å
Mn ×1; neighbours 6 O at 2.04–2.53 Å
P ×1; neighbours 4 O at 1.53–1.56 Å
P ×1; neighbours 4 O at 1.54 Å
P ×1; neighbours 4 O at 1.51–1.55 Å
P ×1; neighbours 4 O at 1.52–1.57 Å
P ×1; neighbours 4 O at 1.51–1.55 Å
P ×1; neighbours 4 O at 1.52–1.57 Å
O ×2; neighbours 1 P at 1.54 Å, 2 Mn at 2.10–2.33 Å
O ×1; neighbours 1 P at 1.52 Å, 2 Mn at 2.18 Å
O ×1; neighbours 1 P at 1.56 Å, 3 Mn at 2.22–2.64 Å
O ×2; neighbours 1 P at 1.53 Å, 1 Li at 1.99 Å, 1 Mn at 2.10 Å
O ×1; neighbours 2 Li at 1.86 Å, 3 Mn at 2.06–2.21 Å
O ×1; neighbours 2 Li at 1.78 Å, 2 Mn at 2.01–2.04 Å
O ×1; neighbours 1 P at 1.54 Å, 3 Mn at 2.29–2.53 Å
O ×1; neighbours 1 P at 1.51 Å, 2 Mn at 2.20 Å
O ×1; neighbours 1 P at 1.51 Å, 2 Mn at 2.19 Å
O ×1; neighbours 1 P at 1.57 Å, 3 Mn at 2.12–2.26 Å
O ×2; neighbours 1 P at 1.55 Å, 2 Mn at 1.98–2.31 Å, 1 Li at 2.09 Å
O ×2; neighbours 1 P at 1.52 Å, 2 Mn at 2.19–2.30 Å
O ×1; neighbours 1 P at 1.53 Å, 2 Mn at 2.28 Å
O ×1; neighbours 1 P at 1.55 Å, 3 Mn at 2.24–2.29 Å
O ×1; neighbours 1 P at 1.55 Å, 3 Mn at 2.22–2.26 Å
O ×1; neighbours 1 P at 1.55 Å, 3 Mn at 2.29–2.37 Å
O ×2; neighbours 1 P at 1.53 Å, 2 Mn at 2.16–2.29 Å
O ×1; neighbours 1 P at 1.57 Å, 3 Mn at 2.19–2.21 Å
O ×1; neighbours 1 P at 1.54 Å, 2 Mn at 2.15 Å
O ×2; neighbours 1 P at 1.54 Å, 3 Mn at 2.18–2.65 Å
Volume 237.3 Å³ per formula unit, formation energy -2.425 eV/atom

Hf2Os
Space group Fd-3m (No. 227), 96 atoms in the conventional cell
Cell: a = 12.262 Å
Hf ×16; neighbours 6 Os at 2.69 Å, 12 Hf at 3.14–4.34 Å
Hf ×48; neighbours 4 Os at 2.82–3.13 Å, 10 Hf at 3.14–3.28 Å
Os ×32; neighbours 9 Hf at 2.69–3.13 Å, 3 Os at 3.07 Å
Volume 57.6 Å³ per formula unit, formation energy -0.428 eV/atom
Same arrangement of atoms: Zr2Cu, Hf2Rh, Hf2Co, Zr2Co

WSCl4
Space group P2_1/c (No. 14), 48 atoms in the conventional cell
Cell: a = 8.831 Å, b = 12.203 Å, c = 11.968 Å, β = 112.01 °
W ×4; neighbours 1 S at 2.08 Å, 5 Cl at 2.29–3.13 Å
W ×4; neighbours 1 S at 2.08 Å, 5 Cl at 2.26–2.86 Å
S ×4; neighbours 1 W at 2.08 Å
S ×4; neighbours 1 W at 2.08 Å
Cl ×4; neighbours 1 W at 2.29 Å
Cl ×4; neighbours 1 W at 2.30 Å
Cl ×4; neighbours 1 W at 2.27 Å
Cl ×4; neighbours 1 W at 2.30 Å
Cl ×4; neighbours 2 W at 2.39–2.86 Å
Cl ×4; neighbours 1 W at 2.30 Å
Cl ×4; neighbours 1 W at 2.26 Å
Cl ×4; neighbours 2 W at 2.33–3.13 Å
Volume 149.5 Å³ per formula unit, formation energy -0.866 eV/atom